# Relaxed crystal structures (calculated, ±5 kJ/mol per atom)

### ScRhGe
Space group Pnma (No. 62), 12 atoms in the conventional cell
Cell: a = 6.488 Å, b = 4.096 Å, c = 7.390 Å
Sc ×4 at 0.0136 0.7500 0.3061; neighbours 6 Ge at 2.83–3.47 Å, 6 Rh at 2.87–3.12 Å, 6 Sc at 3.35–4.10 Å
Ge ×4 at 0.2785 0.7500 0.6152; neighbours 4 Rh at 2.46–2.52 Å, 6 Sc at 2.83–3.47 Å
Rh ×4 at 0.1573 0.7500 0.9385; neighbours 4 Ge at 2.46–2.52 Å, 6 Sc at 2.87–3.12 Å, 2 Rh at 3.03 Å
Volume 49.1 Å³ per formula unit, formation energy -302 kJ/mol

### Na14Ca5Si6Ge3S6O48
Space group P1 (No. 1), 246 atoms in the conventional cell
Cell: a = 8.917 Å, b = 15.737 Å, c = 22.503 Å, α = 86.78 °, β = 88.97 °, γ = 89.03 °
Na: neighbours 5 to 9 O at 2.16–3.05 Å
Ca: neighbours 6 to 8 O at 2.17–3.06 Å
Si: neighbours 4 O at 1.57–1.75 Å
Ge: neighbours 4 to 5 O at 1.70–1.98 Å
S: neighbours 4 O at 1.44–1.60 Å
O: neighbours 0 to 1 Si at 1.57–1.75 Å, 0 to 2 Ca at 2.17–3.06 Å, 0 to 4 Na at 2.16–3.05 Å, 0 to 1 S at 1.44–1.60 Å, 0 to 1 Ge at 1.70–1.98 Å
Volume 1050.6 Å³ per formula unit, formation energy -19038 kJ/mol